Crystal structures of Na9Ca4Ta2P9O36 (computed, machine-learned potential, ±40 kJ/mol)

A) P1, 782.0 Å³ per formula unit, energy above the lowest 0.0 kJ/mol; a = 8.985 Å, b = 22.456 Å, c = 23.686 Å, α = 89.6 °, β = 79.1 °, γ = 88.8 °
   Na: 5 to 8 O at 2.18–3.05 Å
   Ca: 6 to 8 O at 2.17–2.98 Å
   Ta: 6 O at 1.88–2.06 Å
   P: 4 O at 1.49–1.62 Å
   O: 1 P at 1.49–1.62 Å, 0 to 2 Ca at 2.17–2.98 Å, 0 to 4 Na at 2.18–3.05 Å, 0 to 1 Ta at 1.88–2.06 Å
B) P1, 775.4 Å³ per formula unit, energy above the lowest 46.2 kJ/mol; a = 8.867 Å, b = 12.843 Å, c = 15.574 Å, α = 113.9 °, β = 105.5 °, γ = 90.0 °
   Na: 4 to 9 O at 2.18–3.04 Å
   Ca: 6 to 8 O at 2.19–3.07 Å
   Ta: 6 O at 1.90–2.12 Å
   P: 4 O at 1.47–1.63 Å
   O: 1 P at 1.47–1.63 Å, 0 to 1 Ta at 1.90–2.12 Å, 0 to 3 Na at 2.18–3.04 Å, 0 to 2 Ca at 2.19–3.07 Å


Crystal structures of Ca3Ta2N4 (±7 meV/atom)

a) P-1, 152.4 Å³ per formula unit, relative energy 0 meV/atom; a = 5.935 Å, b = 7.167 Å, c = 7.558 Å, α = 105.4 °, β = 99.4 °, γ = 92.0 °
   Ca: 3 to 5 N at 2.28–3.12 Å
   Ta: 4 N at 1.94–2.20 Å
   N: 2 Ta at 1.94–2.20 Å, 2 to 4 Ca at 2.28–3.12 Å

b) P2_1/c, 152.2 Å³ per formula unit, relative energy 55 meV/atom; a = 6.274 Å, b = 10.128 Å, c = 11.337 Å, β = 122.4 °
   Ca: 4 to 5 N at 2.36–2.96 Å
   Ta: 4 N at 1.91–2.35 Å, 2 Ta at 2.84–2.87 Å
   N: 2 Ta at 1.91–2.35 Å, 3 to 4 Ca at 2.36–2.96 Å


Relaxed crystal structure (±3 kJ/mol per atom)

Ca2Ta2O7
Space group C222_1 (No. 20), 352 atoms in the conventional cell
Cell: a = 7.345 Å, b = 12.685 Å, c = 48.174 Å
Ca ×8 at 0.7467 0.9988 0.3120; neighbours 8 O at 2.41–2.80 Å
Ca ×8 at 0.5169 0.0778 0.1256; neighbours 8 O at 2.17–3.15 Å
Ca ×8 at 0.4901 0.7384 0.8169; neighbours 7 O at 2.34–3.08 Å
Ca ×8 at 0.4900 0.0795 0.9373; neighbours 8 O at 2.43–2.73 Å
Ca ×8 at 0.5222 0.5809 0.5598; neighbours 8 O at 2.30–2.89 Å
Ca ×8 at 0.5032 0.7443 0.3138; neighbours 8 O at 2.27–3.09 Å
Ca ×8 at 0.2530 0.8244 0.5642; neighbours 8 O at 2.29–2.82 Å
Ca ×4 at 0.2426 0.0000 0.0000; neighbours 8 O at 2.16–2.87 Å
Ca ×4 at 0.5000 0.0899 0.7500; neighbours 8 O at 2.17–2.77 Å
Ta ×8 at 0.7503 0.8397 0.7468; neighbours 6 O at 1.92–2.05 Å
Ta ×8 at 0.2749 0.9982 0.6891; neighbours 6 O at 1.91–2.09 Å
Ta ×8 at 0.7553 0.8352 0.3758; neighbours 6 O at 1.96–2.01 Å
Ta ×8 at 0.2591 0.8459 0.9371; neighbours 6 O at 1.89–2.12 Å
Ta ×4 at 0.7388 0.0000 0.0000; neighbours 6 O at 1.98 Å
Ta ×8 at 0.4982 0.4161 0.8738; neighbours 6 O at 1.93–1.99 Å
Ta ×8 at 0.4925 0.2510 0.9983; neighbours 6 O at 1.94–2.00 Å
Ta ×4 at 0.5000 0.5891 0.7500; neighbours 6 O at 1.95–1.99 Å
Ta ×8 at 0.7465 0.1655 0.8765; neighbours 6 O at 1.95–1.97 Å
O ×8 at 0.7966 0.9900 0.3696; neighbours 2 Ta at 1.93–2.01 Å, 2 Ca at 2.57–2.80 Å
O ×8 at 0.7397 0.0183 0.0407; neighbours 1 Ta at 1.98 Å, 3 Ca at 2.29–2.45 Å
O ×8 at 0.3455 0.7008 0.3618; neighbours 2 Ta at 1.96 Å, 2 Ca at 2.64–3.15 Å
O ×8 at 0.5636 0.5652 0.3348; neighbours 2 Ta at 1.95–2.09 Å, 2 Ca at 2.53–2.71 Å
O ×8 at 0.4461 0.3931 0.5863; neighbours 2 Ta at 1.98 Å, 2 Ca at 2.64–2.76 Å
O ×4 at 0.5000 0.1140 0.2500; neighbours 2 Ta at 1.94 Å, 1 Ca at 2.59 Å
O ×8 at 0.1981 0.0089 0.2398; neighbours 2 Ta at 1.98 Å, 2 Ca at 2.54–2.59 Å
O ×4 at 0.5000 0.7173 0.2500; neighbours 2 Ta at 1.98 Å, 3 Ca at 2.45–3.09 Å
O ×8 at 0.5082 0.2813 0.3700; neighbours 2 Ta at 1.95–2.00 Å, 2 Ca at 2.57–2.60 Å
O ×8 at 0.7637 0.9779 0.5444; neighbours 1 Ta at 1.90 Å, 3 Ca at 2.16–2.43 Å
O ×8 at 0.3220 0.3017 0.2585; neighbours 2 Ta at 1.95 Å, 1 Ca at 2.77 Å
O ×8 at 0.2038 0.1849 0.3803; neighbours 2 Ta at 1.96–1.99 Å, 2 Ca at 2.48–2.70 Å
O ×8 at 0.7466 0.1777 0.2928; neighbours 1 Ta at 1.92 Å, 3 Ca at 2.30–2.45 Å
O ×8 at 0.2455 0.7986 0.4161; neighbours 2 Ta at 1.96–2.09 Å, 2 Ca at 2.52–2.69 Å
O ×8 at 0.5434 0.7266 0.0408; neighbours 2 Ta at 1.94–2.12 Å, 2 Ca at 2.54–2.70 Å
O ×8 at 0.5363 0.9192 0.8291; neighbours 1 Ta at 1.92 Å, 3 Ca at 2.19–2.47 Å
O ×8 at 0.1775 0.0220 0.6128; neighbours 2 Ta at 1.97 Å, 2 Ca at 2.65–2.89 Å
O ×8 at 0.2521 0.1202 0.6627; neighbours 2 Ta at 1.97–2.01 Å, 2 Ca at 2.53–2.76 Å
O ×8 at 0.4314 0.5798 0.7899; neighbours 2 Ta at 1.99–2.09 Å, 2 Ca at 2.43–2.78 Å
O ×8 at 0.4436 0.4003 0.0058; neighbours 2 Ta at 1.96–1.98 Å, 2 Ca at 2.55–2.62 Å
O ×8 at 0.5037 0.8858 0.3823; neighbours 2 Ta at 1.97 Å, 2 Ca at 2.47–2.69 Å
O ×8 at 0.4656 0.0996 0.0815; neighbours 1 Ta at 1.89 Å, 3 Ca at 2.17–2.45 Å
O ×8 at 0.5350 0.9206 0.2055; neighbours 1 Ta at 1.91 Å, 3 Ca at 2.17–2.44 Å
O ×8 at 0.2202 0.8754 0.7120; neighbours 2 Ta at 1.95–2.05 Å, 2 Ca at 2.53–3.08 Å
O ×8 at 0.2386 0.2216 0.9878; neighbours 2 Ta at 1.96 Å, 2 Ca at 2.82–2.87 Å
O ×8 at 0.5353 0.9001 0.0067; neighbours 2 Ta at 1.96–1.99 Å, 2 Ca at 2.52–2.73 Å
O ×8 at 0.7852 0.8435 0.4163; neighbours 1 Ta at 1.96 Å, 3 Ca at 2.30–2.46 Å
O ×8 at 0.4301 0.7711 0.9616; neighbours 2 Ta at 1.97–2.00 Å, 2 Ca at 2.65–2.72 Å
O ×8 at 0.7380 0.8299 0.3348; neighbours 1 Ta at 1.98 Å, 3 Ca at 2.27–2.41 Å
Volume 140.3 Å³ per formula unit, formation energy −3536 kJ/mol


Relaxed crystal structures (±0.7 kcal/mol per atom)

Ca2Ta2WO8
Space group P-1 (No. 2), 26 atoms in the conventional cell
Cell: a = 5.383 Å, b = 6.311 Å, c = 9.703 Å, α = 107.69 °, β = 92.41 °, γ = 92.03 °
Ca ×2 at 0.2525 0.4040 0.8706; neighbours 8 O at 2.17–3.11 Å
Ca ×2 at 0.2458 0.9282 0.0654; neighbours 7 O at 2.23–2.84 Å
Ta ×2 at 0.2778 0.4989 0.2766; neighbours 6 O at 1.94–2.11 Å
Ta ×2 at 0.2093 0.8251 0.7110; neighbours 6 O at 1.87–2.72 Å
W ×2 at 0.2122 0.1009 0.5173; neighbours 6 O at 2.09–2.16 Å, 1 W at 2.53 Å
O ×2 at 0.6159 0.5922 0.3596; neighbours 2 Ta at 1.95–2.72 Å, 1 W at 2.10 Å, 1 Ca at 2.38 Å
O ×2 at 0.8905 0.6851 0.6058; neighbours 2 Ta at 1.99–2.07 Å, 1 W at 2.13 Å
O ×2 at 0.1127 0.7657 0.3803; neighbours 1 Ta at 1.95 Å, 2 W at 2.12–2.16 Å, 1 Ca at 2.97 Å
O ×2 at 0.4625 0.9183 0.5991; neighbours 1 Ta at 1.96 Å, 2 W at 2.09–2.11 Å
O ×2 at 0.9854 0.3272 0.1520; neighbours 2 Ta at 2.01–2.15 Å, 3 Ca at 2.22–2.84 Å
O ×2 at 0.5066 0.7669 0.8332; neighbours 2 Ta at 2.06–2.11 Å, 3 Ca at 2.24–2.75 Å
O ×2 at 0.8433 0.9321 0.1268; neighbours 1 Ta at 1.87 Å, 3 Ca at 2.17–2.33 Å
O ×2 at 0.6767 0.3853 0.8844; neighbours 1 Ta at 1.94 Å, 4 Ca at 2.23–3.11 Å
Volume 156.7 Å³ per formula unit, formation energy -837 kcal/mol

Ca2TaWO6
Space group P2_1/c (No. 14), 20 atoms in the conventional cell
Cell: a = 5.463 Å, b = 5.651 Å, c = 9.516 Å, β = 124.71 °
Ca ×4 at 0.2646 0.9481 0.2520; neighbours 8 O at 2.33–2.80 Å
Ta ×2 at 0.0000 0.0000 0.5000; neighbours 6 O at 1.98 Å
W ×2 at 0.5000 0.0000 0.0000; neighbours 6 O at 2.08 Å
O ×4 at 0.3395 0.6960 0.0456; neighbours 1 Ta at 1.98 Å, 1 W at 2.08 Å, 3 Ca at 2.37–2.71 Å
O ×4 at 0.7525 0.7885 0.9463; neighbours 1 Ta at 1.99 Å, 1 W at 2.10 Å, 3 Ca at 2.36–2.80 Å
O ×4 at 0.1479 0.5351 0.2437; neighbours 1 Ta at 1.98 Å, 1 W at 2.08 Å, 2 Ca at 2.33–2.41 Å
Volume 120.8 Å³ per formula unit, formation energy -658 kcal/mol

Ca4Zr3TaO12
Space group P-1 (No. 2), 20 atoms in the conventional cell
Cell: a = 5.549 Å, b = 5.706 Å, c = 7.966 Å, α = 90.38 °, β = 90.36 °, γ = 90.57 °
Ca ×2 at 0.9834 0.9439 0.7491; neighbours 8 O at 2.33–2.85 Å
Ca ×2 at 0.4928 0.5494 0.2529; neighbours 8 O at 2.32–2.83 Å
Zr ×1 at 0.5000 0.0000 0.0000; neighbours 6 O at 2.08–2.10 Å
Zr ×1 at 0.5000 0.0000 0.5000; neighbours 6 O at 2.08–2.12 Å
Zr ×1 at 0.0000 0.5000 0.0000; neighbours 6 O at 2.08–2.10 Å
Ta ×1 at 0.0000 0.5000 0.5000; neighbours 6 O at 2.01–2.08 Å
O ×2 at 0.6068 0.9630 0.2513; neighbours 2 Zr at 2.08 Å, 2 Ca at 2.33–2.44 Å
O ×2 at 0.1949 0.7876 0.4435; neighbours 1 Ta at 2.01 Å, 1 Zr at 2.12 Å, 3 Ca at 2.39–2.85 Å
O ×2 at 0.1950 0.8032 0.0567; neighbours 2 Zr at 2.08 Å, 3 Ca at 2.34–2.83 Å
O ×2 at 0.6934 0.6977 0.9444; neighbours 2 Zr at 2.09 Å, 3 Ca at 2.33–2.83 Å
O ×2 at 0.7008 0.7026 0.5524; neighbours 1 Ta at 2.08 Å, 1 Zr at 2.08 Å, 3 Ca at 2.38–2.78 Å
O ×2 at 0.0993 0.5392 0.7486; neighbours 1 Ta at 2.06 Å, 1 Zr at 2.09 Å, 2 Ca at 2.32–2.40 Å
Volume 252.2 Å³ per formula unit, formation energy -1617 kcal/mol


Crystal structures of Ca5Ta4O15 (±16 kJ/mol)

A) P-3c1, 300.0 Å³ per formula unit, energy above the lowest 0.0 kJ/mol
   Ca: 6 O at 2.39–2.40 Å
   Ca: 12 O at 2.42–3.12 Å
   Ca: 12 O at 2.71–2.74 Å
   Ta: 6 O at 1.94–2.00 Å
   Ta: 6 O at 1.88–2.12 Å
   O: 1 Ta at 1.88 Å, 3 Ca at 2.39–2.42 Å
   O: 2 Ta at 1.94–2.12 Å, 3 Ca at 2.44–3.12 Å
   O: 2 Ta at 2.00 Å, 4 Ca at 2.74–3.12 Å

B) P-3m1, 302.2 Å³ per formula unit, energy above the lowest 73.8 kJ/mol
   Ca: 9 O at 2.33–2.85 Å
   Ca: 12 O at 2.36–3.12 Å
   Ca: 12 O at 2.70–2.78 Å
   Ta: 6 O at 1.93–2.00 Å
   Ta: 6 O at 1.86–2.11 Å
   O: 1 Ta at 1.86 Å, 4 Ca at 2.33–2.85 Å
   O: 2 Ta at 2.00 Å, 4 Ca at 2.78–3.12 Å
   O: 2 Ta at 1.93–2.11 Å, 3 Ca at 2.70–2.82 Å


Average Ca voltages between lowest structures, 0 K (±0.14 V)

| composition without Ca | step | Ca per unit of it | voltage against Ca metal (V) |
| --- | --- | --- | --- |
| Ta2O6F | Ca3Ta4O12F2 to Ca2Ta2O6F | 1.5 to 2 | 1.16 |